# Relaxed crystal structure (calculated, from a machine-learned potential, ±0.7 kcal/mol per atom)

RbTmI3
Space group Pnma (No. 62), 20 atoms in the conventional cell
Cell: a = 8.734 Å, b = 11.912 Å, c = 8.150 Å
Rb ×4 at 0.9115 0.7500 0.5341
Tm ×4 at 0.5000 0.5000 0.5000
I ×8 at 0.6929 0.5514 0.8151
I ×4 at 0.0205 0.7500 0.1075
Volume 212.0 Å³ per formula unit, formation energy -192 kcal/mol